Relaxed crystal structures (calculated, ±0.7 kcal/mol per atom)

### ScN3F6
Space group P1 (No. 1), 20 atoms in the conventional cell
Cell: a = 3.982 Å, b = 7.958 Å, c = 9.396 Å, α = 93.62 °, β = 90.11 °, γ = 90.03 °
Sc ×1; neighbours 6 F at 1.83–2.47 Å
Sc ×1; neighbours 6 F at 1.83–2.48 Å
N ×1; neighbours 1 N at 1.21 Å, 1 F at 1.36 Å
N ×1; neighbours 1 N at 1.21 Å, 1 F at 1.36 Å
N ×1; neighbours 1 N at 1.21 Å, 1 F at 1.43 Å
N ×1; neighbours 1 F at 1.31 Å
N ×1; neighbours 1 F at 1.31 Å
N ×1; neighbours 1 N at 1.21 Å, 1 F at 1.43 Å
F ×1; neighbours 2 Sc at 2.04 Å
F ×1; neighbours 2 Sc at 2.03 Å
F ×1; neighbours 2 Sc at 2.03 Å
F ×1; neighbours 2 Sc at 2.04 Å
F ×1; neighbours 1 N at 1.43 Å, 1 Sc at 2.47 Å
F ×1; neighbours 1 N at 1.31 Å
F ×1; neighbours 1 N at 1.31 Å
F ×1; neighbours 1 N at 1.43 Å, 1 Sc at 2.48 Å
F ×1; neighbours 1 Sc at 1.83 Å
F ×1; neighbours 1 N at 1.36 Å
F ×1; neighbours 1 N at 1.36 Å
F ×1; neighbours 1 Sc at 1.83 Å
Volume 148.6 Å³ per formula unit, formation energy −308 kcal/mol

---

### ScNF4
Space group P2_1 (No. 4), 12 atoms in the conventional cell
Cell: a = 3.960 Å, b = 7.911 Å, c = 6.990 Å, β = 105.65 °
Sc ×2; neighbours 6 F at 1.83–2.51 Å
N ×2; neighbours 1 F at 1.34 Å
F ×2; neighbours 2 Sc at 2.02 Å
F ×2; neighbours 1 N at 1.34 Å, 1 Sc at 2.51 Å
F ×2; neighbours 1 Sc at 1.83 Å
F ×2; neighbours 2 Sc at 2.02 Å
Volume 105.4 Å³ per formula unit, formation energy −319 kcal/mol

---

### SiN2F6
Space group C2 (No. 5), 18 atoms in the conventional cell
Cell: a = 13.135 Å, b = 4.371 Å, c = 5.863 Å, β = 114.43 °
Si ×2; neighbours 4 F at 1.55 Å
N ×4; neighbours 1 F at 1.32 Å
F ×4; neighbours 1 Si at 1.55 Å
F ×4; neighbours 1 N at 1.32 Å
F ×4; neighbours 1 Si at 1.55 Å
Volume 153.2 Å³ per formula unit, formation energy −285 kcal/mol

---

### SiN2F6
Space group P1 (No. 1), 9 atoms in the conventional cell
Cell: a = 5.847 Å, b = 5.868 Å, c = 5.916 Å, α = 60.36 °, β = 88.70 °, γ = 89.91 °
Si ×1; neighbours 4 F at 1.55 Å
N ×1; neighbours 1 F at 1.32 Å
N ×1; neighbours 1 F at 1.32 Å
F ×1; neighbours 1 Si at 1.55 Å
F ×1; neighbours 1 Si at 1.55 Å
F ×1; neighbours 1 N at 1.32 Å
F ×1; neighbours 1 Si at 1.55 Å
F ×1; neighbours 1 N at 1.32 Å
F ×1; neighbours 1 Si at 1.55 Å
Volume 176.4 Å³ per formula unit, formation energy −284 kcal/mol


### SnN2F2
Space group Cm (No. 8), 10 atoms in the conventional cell
Cell: a = 7.516 Å, b = 3.867 Å, c = 7.875 Å, β = 118.04 °
Sn ×2 at 0.7918 0.0000 0.0105; neighbours 3 F at 2.02–2.22 Å
N ×2 at 0.7623 0.0000 0.4416; neighbours 1 N at 1.10 Å
N ×2 at 0.7010 0.0000 0.5436; neighbours 1 N at 1.10 Å
F ×2 at 0.7565 0.5000 0.1301; neighbours 2 Sn at 2.22 Å
F ×2 at 0.9874 0.5000 0.8741; neighbours 1 Sn at 2.02 Å
Volume 101.0 Å³ per formula unit, formation energy -150 kcal/mol

### SnNF3
Space group C2/m (No. 12), 20 atoms in the conventional cell
Cell: a = 12.235 Å, b = 3.381 Å, c = 7.792 Å, β = 128.59 °
Sn ×4 at 0.8862 0.5000 0.7099; neighbours 4 F at 1.98–2.25 Å, 3 N at 2.14–2.21 Å
N ×4 at 0.2396 0.0000 0.3468; neighbours 1 F at 1.40 Å, 3 Sn at 2.14–2.21 Å
F ×4 at 0.5369 0.5000 0.3467; neighbours 2 Sn at 2.11 Å
F ×4 at 0.4148 0.0000 0.0240; neighbours 2 Sn at 1.98–2.25 Å
F ×4 at 0.1958 0.5000 0.7505; neighbours 1 N at 1.40 Å
Volume 63.0 Å³ per formula unit, formation energy -141 kcal/mol

### SnNF3
Space group P-1 (No. 2), 10 atoms in the conventional cell
Cell: a = 4.660 Å, b = 5.118 Å, c = 7.364 Å, α = 71.54 °, β = 76.75 °, γ = 70.63 °
Sn ×2 at 0.7120 0.1531 0.0697; neighbours 5 F at 1.89–2.15 Å, 1 Sn at 2.77 Å
N ×2 at 0.9790 0.5801 0.4310; neighbours 1 N at 1.10 Å
F ×2 at 0.2692 0.4338 0.0788; neighbours 2 Sn at 2.07–2.09 Å
F ×2 at 0.4628 0.8635 0.1707; neighbours 2 Sn at 2.04–2.15 Å
F ×2 at 0.7094 0.2080 0.3118; neighbours 1 Sn at 1.89 Å
Volume 77.8 Å³ per formula unit, formation energy -220 kcal/mol

### SnNF3
Space group P1 (No. 1), 10 atoms in the conventional cell
Cell: a = 5.882 Å, b = 5.888 Å, c = 7.777 Å, α = 67.80 °, β = 67.94 °, γ = 61.30 °
Sn ×1 at 0.1738 0.1727 0.4833; neighbours 6 F at 1.95–1.99 Å
Sn ×1 at 0.8146 0.8161 0.5498; neighbours 6 F at 2.29–2.55 Å
N ×1 at 0.3394 0.3505 0.9681
N ×1 at 0.6489 0.6463 0.0654
F ×1 at 0.1193 0.5470 0.3424; neighbours 2 Sn at 1.98–2.31 Å
F ×1 at 0.5413 0.0022 0.3373; neighbours 2 Sn at 1.98–2.33 Å
F ×1 at 0.9916 0.1197 0.3411; neighbours 2 Sn at 1.99–2.29 Å
F ×1 at 0.8267 0.3469 0.6412; neighbours 2 Sn at 1.95–2.55 Å
F ×1 at 0.3645 0.1797 0.6375; neighbours 2 Sn at 1.95–2.52 Å
F ×1 at 0.1800 0.8189 0.6339; neighbours 2 Sn at 1.96–2.48 Å
Volume 106.2 Å³ per formula unit, formation energy -113 kcal/mol

### Sr2NF
Space group Cmcm (No. 63), 128 atoms in the conventional cell
Cell: a = 15.168 Å, b = 21.258 Å, c = 7.512 Å
Sr ×8 at 0.0000 0.8703 0.0148; neighbours 3 N at 2.53–2.59 Å, 3 F at 2.60–3.03 Å
Sr ×8 at 0.8555 0.0025 0.7500; neighbours 2 F at 2.47–2.94 Å, 3 N at 2.52–2.57 Å
Sr ×16 at 0.7476 0.1213 0.5179; neighbours 3 F at 2.56–2.79 Å, 3 N at 2.57–2.61 Å
Sr ×8 at 0.8843 0.7557 0.2500; neighbours 3 N at 2.57–2.60 Å, 3 F at 2.77 Å
Sr ×8 at 0.1163 0.2539 0.2500; neighbours 3 F at 2.56–2.76 Å, 3 N at 2.57 Å
Sr ×8 at 0.0000 0.3691 0.0172; neighbours 3 N at 2.56 Å, 3 F at 2.72–2.79 Å
Sr ×8 at 0.6297 0.0052 0.7500; neighbours 3 N at 2.56 Å, 3 F at 2.72–2.77 Å
N ×8 at 0.0000 0.7515 0.4991; neighbours 6 Sr at 2.53–2.58 Å
N ×8 at 0.7452 0.0000 0.5000; neighbours 6 Sr at 2.52–2.58 Å
N ×8 at 0.1244 0.8777 0.2500; neighbours 6 Sr at 2.57–2.61 Å
N ×8 at 0.1235 0.6253 0.7500; neighbours 6 Sr at 2.56 Å
F ×4 at 0.0000 0.9493 0.7500; neighbours 4 Sr at 2.47–2.60 Å
F ×8 at 0.1505 0.8642 0.7500; neighbours 6 Sr at 2.56–3.03 Å
F ×8 at 0.8793 0.6252 0.2500; neighbours 6 Sr at 2.72–2.79 Å
F ×8 at 0.2500 0.7500 0.0000; neighbours 6 Sr at 2.74–2.77 Å
F ×4 at 0.5000 0.0000 0.5000; neighbours 6 Sr at 2.72–2.79 Å
Volume 75.7 Å³ per formula unit, formation energy -186 kcal/mol

### TaN3F6
Space group P1 (No. 1), 10 atoms in the conventional cell
Cell: a = 4.904 Å, b = 5.423 Å, c = 8.126 Å, α = 102.53 °, β = 104.05 °, γ = 103.10 °
Ta ×1 at 0.0747 0.0695 0.0623; neighbours 6 F at 1.82–2.61 Å
N ×1 at 0.4438 0.5100 0.8477; neighbours 1 F at 1.34 Å
N ×1 at 0.9303 0.7807 0.4862; neighbours 1 N at 1.10 Å
N ×1 at 0.0278 0.6169 0.4733; neighbours 1 N at 1.10 Å
F ×1 at 0.2308 0.9579 0.8824; neighbours 1 Ta at 1.86 Å
F ×1 at 0.7616 0.0396 0.1571; neighbours 1 Ta at 1.87 Å
F ×1 at 0.3669 0.3459 0.2254; neighbours 1 Ta at 1.82 Å
F ×1 at 0.6640 0.6760 0.8193; neighbours 1 N at 1.34 Å, 1 Ta at 2.61 Å
F ×1 at 0.1256 0.7752 0.1349; neighbours 1 Ta at 1.86 Å
F ×1 at 0.8744 0.2282 0.9114; neighbours 1 Ta at 1.86 Å
Volume 195.5 Å³ per formula unit, formation energy -390 kcal/mol

### TaN3F12
Space group P1 (No. 1), 16 atoms in the conventional cell
Cell: a = 4.389 Å, b = 7.920 Å, c = 8.292 Å, α = 106.24 °, β = 104.28 °, γ = 97.19 °
Ta ×1 at 0.0326 0.0068 0.0128; neighbours 4 F at 1.86 Å, 2 N at 2.19 Å
N ×1 at 0.5332 0.0063 0.0135; neighbours 2 Ta at 2.19 Å
N ×1 at 0.0943 0.4829 0.5586; neighbours 2 F at 1.35 Å
N ×1 at 0.7152 0.4510 0.0019; neighbours 2 F at 1.34 Å
F ×1 at 0.7561 0.9899 0.3881
F ×1 at 0.3711 0.9943 0.6237
F ×1 at 0.5104 0.5610 0.0333; neighbours 1 N at 1.35 Å
F ×1 at 0.3877 0.1703 0.6157
F ×1 at 0.8019 0.4868 0.8685; neighbours 1 N at 1.34 Å
F ×1 at 0.7001 0.8114 0.3893
F ×1 at 0.0968 0.1903 0.2231; neighbours 1 Ta at 1.86 Å
F ×1 at 0.1819 0.5958 0.4754; neighbours 1 N at 1.35 Å
F ×1 at 0.8168 0.8257 0.8011; neighbours 1 Ta at 1.86 Å
F ×1 at 0.7803 0.4143 0.4699; neighbours 1 N at 1.35 Å
F ×1 at 0.0960 0.1725 0.8972; neighbours 1 Ta at 1.86 Å
F ×1 at 0.1255 0.8406 0.1279; neighbours 1 Ta at 1.86 Å
Volume 262.3 Å³ per formula unit, formation energy -270 kcal/mol

### TaNF6
Space group P1 (No. 1), 8 atoms in the conventional cell
Cell: a = 4.888 Å, b = 4.936 Å, c = 5.598 Å, α = 77.21 °, β = 87.62 °, γ = 72.74 °
Ta ×1 at 0.9204 0.0652 0.9657; neighbours 6 F at 1.81–2.59 Å
N ×1 at 0.1818 0.4628 0.4388; neighbours 1 F at 1.34 Å
F ×1 at 0.2750 0.6587 0.2780; neighbours 1 N at 1.34 Å, 1 Ta at 2.59 Å
F ×1 at 0.2181 0.2110 0.0207; neighbours 1 Ta at 1.87 Å
F ×1 at 0.7849 0.1268 0.2713; neighbours 1 Ta at 1.86 Å
F ×1 at 0.6824 0.3553 0.7436; neighbours 1 Ta at 1.81 Å
F ×1 at 0.7642 0.7553 0.0204; neighbours 1 Ta at 1.87 Å
F ×1 at 0.1733 0.8648 0.7616; neighbours 1 Ta at 1.86 Å
Volume 125.7 Å³ per formula unit, formation energy -390 kcal/mol